## Crystal structures (calculated, ±0.07 eV/atom)

### Pd2AuPb
Space group Fm-3m (No. 225), 16 atoms in the conventional cell
Cell: a = 6.460 Å
Pd ×8 at 0.7500 0.2500 0.7500; neighbours 4 Au at 2.80 Å, 4 Pb at 2.80 Å, 6 Pd at 3.23 Å
Pb ×4 at 0.5000 0.0000 0.5000; neighbours 8 Pd at 2.80 Å, 6 Au at 3.23 Å
Au ×4 at 0.5000 0.0000 0.0000; neighbours 8 Pd at 2.80 Å, 6 Pb at 3.23 Å
Volume 67.4 Å³ per formula unit, formation energy -0.252 eV/atom

### PdAuPb4
Space group I422 (No. 97), 12 atoms in the conventional cell
Cell: a = 7.019 Å, c = 5.706 Å
Pd ×2 at 0.0000 0.0000 0.5000; neighbours 2 Au at 2.85 Å, 8 Pb at 3.00 Å
Pb ×8 at 0.1598 0.6598 0.2500; neighbours 2 Pd at 3.00 Å, 2 Au at 3.00 Å, 7 Pb at 3.17–3.63 Å
Au ×2 at 0.5000 0.5000 0.5000; neighbours 2 Pd at 2.85 Å, 8 Pb at 3.00 Å
Volume 140.6 Å³ per formula unit, formation energy -0.118 eV/atom

### PrAu2Pb
Space group Fm-3m (No. 225), 16 atoms in the conventional cell
Cell: a = 7.120 Å
Pr ×4 at 0.0000 0.5000 0.5000; neighbours 8 Au at 3.08 Å, 6 Pb at 3.56 Å, 12 Pr at 5.03 Å
Pb ×4 at 0.5000 0.5000 0.5000; neighbours 8 Au at 3.08 Å, 6 Pr at 3.56 Å
Au ×8 at 0.2500 0.7500 0.2500; neighbours 4 Pb at 3.08 Å, 4 Pr at 3.08 Å
Volume 90.2 Å³ per formula unit, formation energy -0.609 eV/atom

### PuAu2Pb
Space group Fm-3m (No. 225), 16 atoms in the conventional cell
Cell: a = 7.075 Å
Pu ×4 at 0.0000 0.0000 0.5000; neighbours 8 Au at 3.06 Å, 6 Pb at 3.54 Å
Pb ×4 at 0.0000 0.0000 0.0000; neighbours 8 Au at 3.06 Å, 6 Pu at 3.54 Å
Au ×8 at 0.2500 0.2500 0.7500; neighbours 4 Pu at 3.06 Å, 4 Pb at 3.06 Å
Volume 88.5 Å³ per formula unit, formation energy -0.411 eV/atom

### Rb3AuPb4
Space group Pmmn (No. 59), 16 atoms in the conventional cell, origin choice 2
Cell: a = 6.983 Å, b = 13.083 Å, c = 6.741 Å
Rb ×2 at 0.2500 0.2500 0.4505; neighbours 2 Au at 3.60 Å, 8 Pb at 3.75–4.12 Å, 8 Rb at 4.12–5.33 Å
Rb ×4 at 0.2500 0.4987 0.8250; neighbours 1 Au at 3.42 Å, 8 Pb at 3.72–4.00 Å, 6 Rb at 4.12–5.33 Å
Pb ×4 at 0.4847 0.7500 0.0338; neighbours 1 Au at 2.88 Å, 3 Pb at 3.06–3.28 Å, 6 Rb at 3.75–3.94 Å
Pb ×4 at 0.7500 0.3739 0.6686; neighbours 1 Au at 2.87 Å, 3 Pb at 3.06–3.24 Å, 6 Rb at 3.72–4.12 Å
Au ×2 at 0.7500 0.2500 0.3175; neighbours 4 Pb at 2.87 Å, 4 Rb at 3.42–3.60 Å
Volume 307.9 Å³ per formula unit, formation energy -0.268 eV/atom

### ScAu2Pb
Space group I4/mmm (No. 139), 8 atoms in the conventional cell
Cell: a = 4.425 Å, c = 8.035 Å
Sc ×2 at 0.0000 0.0000 0.5000; neighbours 8 Au at 2.99 Å, 4 Pb at 3.13 Å
Pb ×2 at 0.5000 0.5000 0.5000; neighbours 8 Au at 2.99 Å, 4 Sc at 3.13 Å
Au ×4 at 0.0000 0.5000 0.2500; neighbours 4 Sc at 2.99 Å, 4 Pb at 2.99 Å, 4 Au at 3.13 Å
Volume 78.7 Å³ per formula unit, formation energy -0.416 eV/atom

* * *

### SmAu2Pb
Space group Fm-3m (No. 225), 16 atoms in the conventional cell
Cell: a = 7.064 Å
Sm ×4 at 0.0000 0.0000 0.0000; neighbours 8 Au at 3.06 Å, 6 Pb at 3.53 Å
Pb ×4 at 0.5000 0.5000 0.5000; neighbours 8 Au at 3.06 Å, 6 Sm at 3.53 Å
Au ×8 at 0.2500 0.2500 0.7500; neighbours 4 Pb at 3.06 Å, 4 Sm at 3.06 Å
Volume 88.1 Å³ per formula unit, formation energy -0.591 eV/atom

### SrAu2Pb
Space group Amm2 (No. 38), 8 atoms in the conventional cell
Cell: a = 4.458 Å, b = 4.187 Å, c = 10.787 Å
Sr ×2 at 0.5000 0.0000 0.0179; neighbours 7 Au at 3.01–3.17 Å, 6 Pb at 3.82 Å, 4 Sr at 4.19–4.46 Å
Pb ×2 at 0.0000 0.0000 0.7307; neighbours 7 Au at 2.98–3.19 Å, 6 Sr at 3.82 Å
Au ×2 at 0.5000 0.5000 0.7972; neighbours 2 Au at 2.80 Å, 3 Sr at 3.01–3.17 Å, 4 Pb at 3.14 Å
Au ×2 at 0.0000 0.5000 0.9544; neighbours 2 Au at 2.80 Å, 3 Pb at 2.98–3.19 Å, 4 Sr at 3.13 Å
Volume 100.7 Å³ per formula unit, formation energy -0.377 eV/atom

### TbAuPb
Space group F-43m (No. 216), 12 atoms in the conventional cell
Cell: a = 6.709 Å
Tb ×4 at 0.2500 0.7500 0.2500; neighbours 4 Au at 2.90 Å, 6 Pb at 3.35 Å, 12 Tb at 4.74 Å
Pb ×4 at 0.7500 0.2500 0.7500; neighbours 4 Au at 2.90 Å, 6 Tb at 3.35 Å
Au ×4 at 0.0000 0.5000 0.0000; neighbours 4 Tb at 2.90 Å, 4 Pb at 2.90 Å
Volume 75.5 Å³ per formula unit, formation energy -0.772 eV/atom

### ThAu2Pb
Space group Fm-3m (No. 225), 16 atoms in the conventional cell
Cell: a = 7.151 Å
Th ×4 at 0.0000 0.0000 0.0000; neighbours 8 Au at 3.10 Å, 6 Pb at 3.58 Å, 12 Th at 5.06 Å
Pb ×4 at 0.0000 0.0000 0.5000; neighbours 8 Au at 3.10 Å, 6 Th at 3.58 Å
Au ×8 at 0.2500 0.2500 0.7500; neighbours 4 Pb at 3.10 Å, 4 Th at 3.10 Å
Volume 91.4 Å³ per formula unit, formation energy -0.506 eV/atom

### Pd3Au
Space group Pm-3m (No. 221), 4 atoms in the conventional cell
Cell: a = 3.919 Å
Pd ×3 at 0.5000 0.5000 0.0000; neighbours 8 Pd at 2.77 Å, 4 Au at 2.77 Å
Au ×1 at 0.0000 0.0000 0.0000; neighbours 12 Pd at 2.77 Å
Volume 60.2 Å³ per formula unit, formation energy -0.062 eV/atom

### PdAu3
Space group P6_3/mmc (No. 194), 8 atoms in the conventional cell
Cell: a = 5.649 Å, c = 4.673 Å
Pd ×2 at 0.6667 0.3333 0.2500; neighbours 12 Au at 2.82–2.84 Å
Au ×6 at 0.8323 0.1677 0.7500; neighbours 8 Au at 2.81–2.85 Å, 4 Pd at 2.82–2.84 Å
Volume 64.6 Å³ per formula unit, formation energy -0.076 eV/atom

### Pm2PdAu
Space group Fm-3m (No. 225), 16 atoms in the conventional cell
Cell: a = 7.162 Å
Pm ×8 at 0.2500 0.7500 0.2500; neighbours 4 Au at 3.10 Å, 4 Pd at 3.10 Å, 6 Pm at 3.58 Å
Pd ×4 at 0.0000 0.0000 0.5000; neighbours 8 Pm at 3.10 Å
Au ×4 at 0.5000 0.0000 0.5000; neighbours 8 Pm at 3.10 Å
Volume 91.8 Å³ per formula unit, formation energy -0.777 eV/atom

### PdPtAu
Space group P3m1 (No. 156), 3 atoms in the conventional cell
Cell: a = 2.779 Å, c = 6.880 Å
Pd ×1 at 0.3333 0.6667 0.3359; neighbours 3 Pt at 2.75 Å, 6 Pd at 2.78 Å, 3 Au at 2.80 Å
Pt ×1 at 0.0000 0.0000 0.6613; neighbours 3 Pd at 2.75 Å, 6 Pt at 2.78 Å, 3 Au at 2.84 Å
Au ×1 at 0.6667 0.3333 0.0028; neighbours 6 Au at 2.78 Å, 3 Pd at 2.80 Å, 3 Pt at 2.84 Å
Volume 46.0 Å³ per formula unit, formation energy -0.017 eV/atom